## Crystal structures of Mn3Sb (calculated, ±3 kJ/mol)

a) Pm-3m, 63.5 Å³ per formula unit, energy above the lowest 0.0 kJ/mol; a = 3.990 Å
   Mn (0.500, 0.000, 0.000): 4 Sb at 2.82 Å, 8 Mn at 2.82 Å
   Sb (0.500, 0.500, 0.500): 12 Mn at 2.82 Å

b) Fm-3m, 54.7 Å³ per formula unit, energy above the lowest 27.5 kJ/mol; a = 6.027 Å
   Mn (0.750, 0.750, 0.250): 4 Sb at 2.61 Å, 10 Mn at 2.61–3.01 Å
   Mn (0.500, 0.000, 0.000): 8 Mn at 2.61 Å, 6 Sb at 3.01 Å
   Sb (0.500, 0.000, 0.500): 14 Mn at 2.61–3.01 Å

c) P6_3/mmc, 65.0 Å³ per formula unit, energy above the lowest 6.4 kJ/mol; a = 5.715 Å, c = 4.599 Å
   Mn (0.323, 0.161, 0.750): 8 Mn at 2.77–2.95 Å, 4 Sb at 2.86 Å
   Sb (0.667, 0.333, 0.250): 12 Mn at 2.86 Å


## Crystal structures of Li2Mn3SbO8 (±2 kcal/mol)

A) P31c, 144.2 Å³ per formula unit, relative energy 0.0 kcal/mol; a = 5.885 Å, c = 9.617 Å
   Li (0.333, 0.667, 0.906): 4 O at 1.97–2.02 Å
   Li (0.000, 0.000, 0.986): 4 O at 1.82–1.99 Å
   Mn (0.161, 0.822, 0.213): 6 O at 1.91–2.23 Å
   Sb (0.333, 0.667, 0.486): 6 O at 1.97–2.02 Å
   O (0.143, 0.807, 0.591): 2 Mn at 1.94–2.23 Å, 1 Sb at 1.97 Å, 1 Li at 1.99 Å
   O (0.036, 0.480, 0.350): 2 Mn at 1.95–2.20 Å, 1 Li at 1.97 Å, 1 Sb at 2.02 Å
   O (0.333, 0.667, 0.117): 3 Mn at 1.91 Å, 1 Li at 2.02 Å
   O (0.000, 0.000, 0.297): 1 Li at 1.82 Å, 3 Mn at 1.91 Å
B) R-3, 151.6 Å³ per formula unit, relative energy 5.2 kcal/mol; a = 5.921 Å, c = 14.980 Å
   Li (0.000, 0.000, 0.867): 4 O at 2.00–2.10 Å
   Mn (0.500, 0.000, 0.000): 6 O at 1.94–2.23 Å
   Sb (0.667, 0.333, 0.833): 6 O at 1.98 Å
   O (0.000, 0.000, 0.727): 3 Mn at 1.94 Å, 1 Li at 2.10 Å
   O (0.363, 0.216, 0.914): 2 Mn at 1.94–2.23 Å, 1 Sb at 1.98 Å, 1 Li at 2.00 Å
C) P4_332, 150.9 Å³ per formula unit, relative energy 16.6 kcal/mol; a = 8.451 Å
   Li (0.504, 0.504, 0.504): 4 O at 1.98–2.12 Å
   Mn (0.623, 0.627, 0.125): 6 O at 1.97–2.13 Å
   Sb (0.625, 0.375, 0.875): 6 O at 1.99 Å
   O (0.605, 0.609, 0.874): 2 Mn at 1.97–2.13 Å, 1 Li at 1.98 Å, 1 Sb at 1.99 Å
   O (0.610, 0.110, 0.390): 3 Mn at 1.97 Å, 1 Li at 2.12 Å


## Crystal structures of MnSb2O6 (±6 kJ/mol)

1) P-31m, 107.5 Å³ per formula unit, energy above the lowest 22.2 kJ/mol
   Mn: 6 O at 2.23 Å
   Sb: 6 O at 1.98 Å
   O: 2 Sb at 1.98 Å, 1 Mn at 2.23 Å
2) P321, 104.6 Å³ per formula unit, energy above the lowest 0.0 kJ/mol
   Mn: 6 O at 2.11–2.27 Å
   Sb: 6 O at 1.96–2.01 Å
   O: 2 Sb at 1.96–2.01 Å, 1 Mn at 2.11–2.27 Å
3) P4_2/mnm, 103.4 Å³ per formula unit, energy above the lowest 10.9 kJ/mol
   Mn: 6 O at 2.10–2.14 Å
   Sb: 6 O at 1.98–1.99 Å
   O: 2 Sb at 1.98–1.99 Å, 1 Mn at 2.10–2.14 Å
4) C2/m, 104.5 Å³ per formula unit, energy above the lowest 60.8 kJ/mol
   Mn: 6 O at 2.03–2.19 Å
   Sb: 6 O at 1.86–2.10 Å
   O: 1 to 3 Sb at 1.86–2.10 Å, 0 to 2 Mn at 2.03–2.19 Å


## EMnSbO in P4/nmm (No. 129): E = La, Ce, Nd and Sm (±3 kJ/mol per atom)

- LaMnSbO: a 4.235 Å, c 9.511 Å, volume per formula unit 85.3 Å³, E–O distance 2.41 Å, formation energy -770 kJ/mol
- CeMnSbO: a 4.199 Å, c 9.401 Å, volume per formula unit 82.9 Å³, E–O distance 2.38 Å, formation energy -762 kJ/mol
- NdMnSbO: a 4.152 Å, c 9.358 Å, volume per formula unit 80.7 Å³, E–O distance 2.35 Å, formation energy -751 kJ/mol
- SmMnSbO: a 4.118 Å, c 9.345 Å, volume per formula unit 79.3 Å³, E–O distance 2.32 Å, formation energy -742 kJ/mol


## Crystal structures of LiSbN2 (±0.6 kcal/mol)

a) I-42d, 51.9 Å³ per formula unit, energy above the lowest 1.5 kcal/mol
   Li: 4 N at 2.09 Å
   Sb: 4 N at 1.98 Å
   N: 2 Sb at 1.98 Å, 2 Li at 2.09 Å
b) Pna2_1, 51.8 Å³ per formula unit, energy above the lowest 0.0 kcal/mol
   Li: 4 N at 2.08–2.11 Å
   Sb: 4 N at 1.97 Å
   N: 2 Sb at 1.97 Å, 2 Li at 2.09–2.11 Å
   N: 2 Sb at 1.97 Å, 2 Li at 2.08–2.11 Å
c) Pbca, 64.0 Å³ per formula unit, energy above the lowest 24.6 kcal/mol
   Li: 3 N at 2.02–2.09 Å
   Li: 3 N at 1.97–2.10 Å
   Sb: 4 N at 2.00–2.03 Å
   Sb: 4 N at 1.95–2.04 Å
   N: 2 Li at 2.02 Å, 2 Sb at 2.02–2.04 Å
   N: 2 Li at 1.97–2.10 Å, 2 Sb at 2.00 Å
   N: 1 Li at 2.00 Å, 2 Sb at 2.00–2.03 Å
   N: 2 Sb at 1.95 Å, 1 Li at 2.09 Å


## Crystal structures of SbN (±7 meV/atom)

a) P1, 51.0 Å³ per formula unit, energy above the lowest 28 meV/atom; a = 12.112 Å, b = 13.671 Å, c = 15.667 Å, α = 88.9 °, β = 84.8 °, γ = 80.7 °
   Sb: 0 to 4 N at 1.99–2.51 Å, 0 to 4 Sb at 2.79–3.33 Å
   N: 0 to 2 N at 1.10–1.22 Å, 0 to 4 Sb at 1.99–2.51 Å
b) Pca2_1, 37.4 Å³ per formula unit, energy above the lowest 0 meV/atom; a = 5.309 Å, b = 5.647 Å, c = 4.984 Å
   Sb: 3 N at 2.06 Å
   N: 3 Sb at 2.06 Å
c) P3m1, 36.1 Å³ per formula unit, energy above the lowest 338 meV/atom; a = 3.241 Å, c = 3.972 Å
   Sb: 3 N at 2.13 Å
   N: 3 Sb at 2.13 Å


## Crystal structures of Li3SbN2

A) I4_1/amd, 105.1 Å³ per formula unit, relative energy 198 meV/atom; a = 6.913 Å, c = 17.593 Å
   Li: 2 N at 1.92–1.94 Å
   Sb: 2 N at 1.94 Å
   N: 3 Li at 1.92–1.94 Å, 1 Sb at 1.94 Å

B) P1, 76.6 Å³ per formula unit, relative energy 0 meV/atom; a = 8.519 Å, b = 8.624 Å, c = 8.670 Å, α = 98.6 °, β = 98.4 °, γ = 99.1 °
   Li: 2 to 4 N at 1.89–2.43 Å
   Sb: 3 N at 1.96–2.17 Å
   N: 4 to 8 Li at 1.89–2.43 Å, 0 to 2 Sb at 1.96–2.17 Å


## Median bond lengths in relaxed crystals

bond,neighbours,"average length, median (Å)","average length, middle 80% (Å)",crystals,example
Sb(V)–N,4,1.99,1.98–1.99,10,KSbN2
Sb(V)–N,6,2.12,2.09–2.14,4,AgSbN2